Lowest-energy products of mixtures of solids, 0 K (computed, from a machine-learned potential)

ZrF4 + Pd: no products of lower energy found
CdI2 + PI3: no products of lower energy found
MnTe + Ga2Te3 ⟶ MnGa2Te4   -5 ± 20 kJ/mol
3 K2O + 2 Sc ⟶ 6 K + Sc2O3   -872 ± 20 kJ/mol
H2O + PbO: no products of lower energy found
CdF2 + W: no products of lower energy found


3 ZrF4 + 4 Y ⟶ 3 Zr + 4 YF3   -1181 ± 40 kJ/mol
2 AlCl3 + 3 Ca ⟶ 2 Al + 3 CaCl2   -981 ± 20 kJ/mol
EuBr2 + BiBr3: no products of lower energy found
DyCl3 + Ag: no products of lower energy found


Polymorphs of Li2FeZrP3O12 (±3 kcal/mol)

a) Pna2_1, 231.1 Å³ per formula unit, energy above the lowest 0.0 kcal/mol; a = 8.787 Å, b = 8.653 Å, c = 12.156 Å
   Li: 4 O at 1.86–2.03 Å
   Zr: 6 O at 2.00–2.12 Å
   Fe: 6 O at 1.94–2.08 Å
   P: 4 O at 1.51–1.55 Å
   O: 1 P at 1.51–1.55 Å, 0 to 1 Zr at 2.00–2.12 Å, 0 to 1 Fe at 1.94–2.08 Å, 0 to 1 Li at 1.86–2.03 Å

b) P2_1/c, 249.5 Å³ per formula unit, energy above the lowest 66.4 kcal/mol; a = 9.052 Å, b = 9.995 Å, c = 13.440 Å, β = 124.8 °
   Li: 4 O at 1.84–2.43 Å
   Zr: 6 O at 1.99–2.20 Å
   Fe: 4 O at 1.83–1.95 Å
   P: 4 O at 1.49–1.61 Å
   O: 0 to 2 P at 1.49–1.61 Å, 0 to 1 Fe at 1.83–1.95 Å, 0 to 2 Li at 1.84–2.43 Å, 0 to 1 Zr at 1.99–2.20 Å


Polymorphs of Mg6ZrFe (±5 kJ/mol)

1) Amm2, 165.4 Å³ per formula unit, relative energy 0.0 kJ/mol
   Mg: 8 Mg at 2.96–3.27 Å, 2 Zr at 3.02–3.33 Å, 2 Fe at 3.09 Å
   Mg: 10 Mg at 3.01–3.27 Å, 2 Zr at 3.07 Å
   Mg: 8 Mg at 2.98–3.18 Å, 2 Fe at 3.01–3.33 Å, 2 Zr at 3.09 Å
   Mg: 10 Mg at 3.01–3.18 Å, 2 Fe at 3.07 Å
   Zr: 2 Fe at 2.81 Å, 10 Mg at 3.02–3.33 Å
   Fe: 2 Zr at 2.81 Å, 10 Mg at 3.01–3.33 Å
2) Amm2, 165.2 Å³ per formula unit, relative energy 24.4 kJ/mol
   Mg: 8 Mg at 2.97–3.17 Å, 2 Fe at 3.05–3.31 Å, 2 Zr at 3.16–3.20 Å
   Mg: 8 Mg at 2.94–3.43 Å, 2 Fe at 3.01 Å, 2 Zr at 3.08 Å
   Mg: 10 Mg at 2.99–3.19 Å, 2 Zr at 3.01 Å
   Mg: 10 Mg at 2.94–3.43 Å, 2 Fe at 2.96 Å
   Zr: 2 Fe at 2.99 Å, 10 Mg at 3.01–3.20 Å
   Fe: 10 Mg at 2.96–3.31 Å, 2 Zr at 2.99 Å


Polymorphs of ZrFe2 (±7 meV/atom)

1) Fd-3m, 44.0 Å³ per formula unit, relative energy 0 meV/atom; a = 7.058 Å; origin choice 2
   Zr (0.875, 0.375, 0.375): 12 Fe at 2.93 Å, 4 Zr at 3.06 Å
   Fe (0.750, 0.750, 0.500): 6 Fe at 2.50 Å, 6 Zr at 2.93 Å
2) P6_3/mmc, 44.0 Å³ per formula unit, relative energy 7 meV/atom; a = 4.995 Å, c = 16.281 Å
   Zr (0.000, 0.000, 0.406): 12 Fe at 2.92 Å, 4 Zr at 3.06 Å
   Zr (0.333, 0.667, 0.656): 12 Fe at 2.92 Å, 4 Zr at 3.05 Å
   Fe (0.333, 0.667, 0.376): 6 Fe at 2.49–2.51 Å, 6 Zr at 2.93 Å
   Fe (0.500, 0.500, 0.500): 6 Fe at 2.49 Å, 6 Zr at 2.92 Å
   Fe (0.166, 0.834, 0.250): 6 Fe at 2.48–2.51 Å, 6 Zr at 2.92 Å


Polymorphs of Na3FeZr3P6O24 (±6 kcal/mol)

1) P1, 497.0 Å³ per formula unit, relative energy 0.0 kcal/mol; a = 8.759 Å, b = 8.997 Å, c = 15.231 Å, α = 73.6 °, β = 89.9 °, γ = 61.0 °
   Na: 6 to 8 O at 2.34–2.90 Å
   Zr: 6 O at 1.99–2.14 Å
   Fe: 6 O at 1.91–2.10 Å
   P: 4 O at 1.51–1.55 Å
   O: 1 P at 1.51–1.55 Å, 0 to 1 Zr at 1.99–2.14 Å, 0 to 3 Na at 2.34–2.90 Å, 0 to 1 Fe at 1.91–2.10 Å

2) P1, 514.9 Å³ per formula unit, relative energy 314.3 kcal/mol; a = 8.429 Å, b = 9.076 Å, c = 15.146 Å, α = 80.4 °, β = 82.0 °, γ = 64.7 °
   Na: 4 to 8 O at 2.16–3.04 Å
   Zr: 6 to 7 O at 1.89–2.89 Å
   Fe: 5 to 6 O at 1.87–2.40 Å
   P: 3 to 4 O at 1.47–1.87 Å
   O: 0 to 1 O at 1.46 Å, 0 to 2 P at 1.47–1.87 Å, 0 to 3 Zr at 1.89–2.89 Å, 0 to 2 Na at 2.16–3.04 Å, 0 to 1 Fe at 1.87–2.40 Å


Polymorphs of Li2FeZr7P12O48 (±50 kJ/mol)

1) P1, 976.4 Å³ per formula unit, energy above the lowest 7.1 kJ/mol
   Li: 4 O at 1.92–2.11 Å
   Zr: 6 O at 1.98–2.25 Å
   Fe: 6 O at 1.93–2.04 Å
   P: 4 O at 1.49–1.57 Å
   O: 1 P at 1.49–1.57 Å, 0 to 1 Zr at 1.98–2.25 Å, 0 to 1 Fe at 1.93–2.04 Å, 0 to 1 Li at 1.92–2.11 Å

2) P1, 973.3 Å³ per formula unit, energy above the lowest 0.0 kJ/mol
   Li: 4 O at 2.00–2.08 Å
   Zr: 6 O at 1.98–2.17 Å
   Fe: 6 O at 1.89–2.09 Å
   P: 4 O at 1.49–1.58 Å
   O: 1 P at 1.49–1.58 Å, 0 to 1 Zr at 1.98–2.17 Å, 0 to 1 Fe at 1.89–2.09 Å, 0 to 1 Li at 2.00–2.08 Å


Polymorphs of Zr2Fe (±1.9 kJ/mol)

A) Fd-3m, 56.0 Å³ per formula unit, relative energy 3.0 kJ/mol
   Zr: 6 Fe at 2.67 Å, 12 Zr at 3.12–4.29 Å
   Zr: 4 Fe at 2.79–3.10 Å, 10 Zr at 3.12–3.24 Å
   Fe: 9 Zr at 2.67–3.10 Å, 3 Fe at 3.05 Å

B) I4/mcm, 56.1 Å³ per formula unit, relative energy 0.0 kJ/mol
   Zr: 4 Fe at 2.71 Å, 11 Zr at 3.12–3.62 Å
   Fe: 8 Zr at 2.71 Å, 2 Fe at 2.84 Å